Crystal structures (computed, from a machine-learned potential, ±0.03 eV per atom)

### CoO2
Space group P1 (No. 1), 90 atoms in the conventional cell
Cell: a = 10.027 Å, b = 10.054 Å, c = 10.422 Å, α = 87.66 °, β = 89.27 °, γ = 84.13 °
Co: neighbours 4 to 6 O at 1.71–2.50 Å
O: neighbours 0 to 1 O at 1.21–1.43 Å, 0 to 4 Co at 1.71–2.50 Å
Volume 34.8 Å³ per formula unit, formation energy -2.08 eV per formula unit

---

### KSrBi2O6
Space group I-42m (No. 121), 20 atoms in the conventional cell
Cell: a = 5.874 Å, c = 8.513 Å
K ×2 at 0.0000 0.0000 0.0000; neighbours 12 O at 2.78–3.22 Å
Sr ×2 at 0.5000 0.5000 0.0000; neighbours 12 O at 2.59–3.37 Å
Bi ×4 at 0.0000 0.5000 0.7500; neighbours 6 O at 2.13 Å
O ×8 at 0.3028 0.3028 0.7636; neighbours 2 Bi at 2.13 Å, 2 Sr at 2.59–3.37 Å, 2 K at 2.78–3.22 Å
O ×4 at 0.5000 0.0000 0.0000; neighbours 2 Bi at 2.13 Å, 2 Sr at 2.94 Å, 2 K at 2.94 Å
Volume 146.9 Å³ per formula unit, formation energy -16.21 eV per formula unit